Crystal structure (calculated, machine-learned potential, ±5 kJ/mol per atom)

### CuSn3
Space group P6_3/m (No. 176), 8 atoms in the conventional cell
Cell: a = 7.201 Å, c = 4.032 Å
Cu ×2 at 0.6667 0.3333 0.2500; neighbours 9 Sn at 2.77–2.88 Å
Sn ×6 at 0.3671 0.3007 0.7500; neighbours 3 Cu at 2.77–2.88 Å, 6 Sn at 3.17–3.24 Å
Volume 90.6 Å³ per formula unit, formation energy 29 kJ/mol

---

Crystal structures (±0.7 kcal/mol per atom)

### CdY4S7
Space group Cm (No. 8), 24 atoms in the conventional cell
Cell: a = 12.602 Å, b = 3.804 Å, c = 11.470 Å, β = 105.55 °
Y ×2 at 0.3004 0.0000 0.1920; neighbours 7 S at 2.72–2.97 Å
Y ×2 at 0.1853 0.5000 0.7910; neighbours 8 S at 2.67–3.18 Å
Y ×2 at 0.4941 0.5000 0.0032; neighbours 6 S at 2.65–2.73 Å
Y ×2 at 0.3895 0.5000 0.5710; neighbours 6 S at 2.67–2.75 Å
Cd ×2 at 0.1173 0.0000 0.4200; neighbours 6 S at 2.59–2.74 Å
S ×2 at 0.2640 0.0000 0.6443; neighbours 1 Cd at 2.74 Å, 4 Y at 2.75–2.89 Å
S ×2 at 0.2434 0.5000 0.3497; neighbours 3 Y at 2.71–2.85 Å, 2 Cd at 2.74 Å
S ×2 at 0.1549 0.5000 0.0472; neighbours 5 Y at 2.73–3.06 Å
S ×2 at 0.3345 0.0000 0.9459; neighbours 5 Y at 2.72–2.97 Å
S ×2 at 0.4596 0.5000 0.2212; neighbours 1 Cd at 2.59 Å, 3 Y at 2.65–2.72 Å
S ×2 at 0.0354 0.0000 0.7882; neighbours 4 Y at 2.65–2.67 Å
S ×2 at 0.0219 0.5000 0.5263; neighbours 3 Y at 2.67–3.18 Å, 2 Cd at 2.71 Å
Volume 264.9 Å³ per formula unit, formation energy -589 kcal/mol

### Sc2W3O12
Space group Pbcn (No. 60), 68 atoms in the conventional cell
Cell: a = 13.297 Å, b = 9.601 Å, c = 9.685 Å
Sc ×8 at 0.8805 0.7492 0.9651; neighbours 6 O at 2.06–2.11 Å
W ×4 at 0.0000 0.4750 0.7500; neighbours 4 O at 1.77 Å
W ×8 at 0.8556 0.8969 0.6192; neighbours 4 O at 1.77 Å
O ×8 at 0.6707 0.3635 0.7956; neighbours 1 W at 1.77 Å, 1 Sc at 2.09 Å
O ×8 at 0.5265 0.3232 0.5767; neighbours 1 W at 1.77 Å, 1 Sc at 2.11 Å
O ×8 at 0.4091 0.9175 0.1691; neighbours 1 W at 1.77 Å, 1 Sc at 2.10 Å
O ×8 at 0.6404 0.5795 0.5929; neighbours 1 W at 1.77 Å, 1 Sc at 2.08 Å
O ×8 at 0.5607 0.8696 0.6252; neighbours 1 W at 1.77 Å, 1 Sc at 2.08 Å
O ×8 at 0.7617 0.8218 0.5128; neighbours 1 W at 1.77 Å, 1 Sc at 2.06 Å
Volume 309.1 Å³ per formula unit, formation energy -1072 kcal/mol

### AgCuS
Space group Pnma (No. 62), 12 atoms in the conventional cell
Cell: a = 7.862 Å, b = 4.043 Å, c = 6.537 Å
Cu ×4 at 0.2436 0.2500 0.3214; neighbours 3 S at 2.25–2.33 Å
Ag ×4 at 0.9857 0.7500 0.3212; neighbours 4 S at 2.47–3.20 Å
S ×4 at 0.7763 0.7500 0.0339; neighbours 3 Cu at 2.25–2.33 Å, 4 Ag at 2.47–3.20 Å
Volume 52.0 Å³ per formula unit, formation energy -14 kcal/mol